Relaxed crystal structure (calculated, ±0.03 eV/atom)

Na2Sc3TaP4S2O24
Space group P1 (No. 1), 108 atoms in the conventional cell
Cell: a = 8.689 Å, b = 8.699 Å, c = 22.305 Å, α = 89.91 °, β = 89.88 °, γ = 60.11 °
Na: neighbours 6 O at 2.30–2.74 Å
Sc: neighbours 6 O at 1.96–2.22 Å
Ta: neighbours 6 O at 1.91–2.07 Å
P: neighbours 4 O at 1.49–1.59 Å
S: neighbours 4 O at 1.45–1.52 Å
O: neighbours 0 to 1 S at 1.45–1.52 Å, 0 to 1 Sc at 1.96–2.22 Å, 0 to 1 P at 1.49–1.59 Å, 0 to 1 Ta at 1.91–2.07 Å, 0 to 1 Na at 2.30–2.74 Å
Volume 487.3 Å³ per formula unit, formation energy -2.766 eV/atom